Crystal structures (computed, ±0.05 eV/atom)

GaN
Space group P1 (No. 1), 100 atoms in the conventional cell
Cell: a = 11.193 Å, b = 11.243 Å, c = 11.756 Å, α = 83.35 °, β = 85.56 °, γ = 86.90 °
Ga: neighbours 0 to 4 N at 1.81–2.37 Å, 0 to 3 Ga at 2.40–2.49 Å
N: neighbours 0 to 1 N at 1.10–1.52 Å, 0 to 4 Ga at 1.81–2.37 Å
Volume 29.3 Å³ per formula unit, formation energy 0.108 eV/atom

LaOsN3
Space group R-3c (No. 167), 30 atoms in the conventional cell
Cell: a = 5.559 Å, c = 13.462 Å
La ×6 at 0.0000 0.0000 0.2500
Os ×6 at 0.3333 0.6667 0.6667
N ×18 at 0.1233 0.3333 0.5833
Volume 60.0 Å³ per formula unit, formation energy -0.312 eV/atom

Li47Mn5As19
Space group R3m (No. 160), 213 atoms in the conventional cell
Cell: a = 4.290 Å, c = 200.854 Å
Li: neighbours 3 to 4 As at 2.53–2.99 Å, 0 to 10 Li at 2.49–3.19 Å, 0 to 6 Mn at 2.73–3.10 Å
Mn: neighbours 4 As at 2.60–2.67 Å, 6 to 10 Li at 2.73–3.10 Å
As: neighbours 4 to 11 Li at 2.53–2.99 Å, 0 to 4 Mn at 2.60–2.67 Å
Volume 1067.3 Å³ per formula unit, formation energy -0.742 eV/atom


Crystal structure (±1.2 kcal/mol per atom)

### DyBH4
Space group Imm2 (No. 44), 36 atoms in the conventional cell
Cell: a = 4.004 Å, b = 11.888 Å, c = 5.648 Å
Dy ×2 at 0.5000 0.0000 0.0511; neighbours 12 H at 2.31–2.36 Å, 6 B at 2.81–2.84 Å
Dy ×4 at 0.0000 0.8373 0.5514; neighbours 12 H at 2.27–2.43 Å, 6 B at 2.78–2.84 Å
B ×2 at 0.0000 0.5000 0.0543; neighbours 4 H at 1.27 Å, 6 Dy at 2.78–2.84 Å
B ×4 at 0.0000 0.8320 0.0515; neighbours 4 H at 1.25 Å, 6 Dy at 2.82 Å
H ×4 at 0.5000 0.9123 0.6835; neighbours 1 B at 1.27 Å, 3 Dy at 2.31 Å
H ×4 at 0.2532 0.5000 0.9197; neighbours 1 B at 1.27 Å, 3 Dy at 2.30–2.32 Å
H ×8 at 0.2529 0.8350 0.1805; neighbours 1 B at 1.25 Å, 3 Dy at 2.31–2.39 Å
H ×4 at 0.0000 0.9164 0.9174; neighbours 1 B at 1.26 Å, 3 Dy at 2.27–2.36 Å
H ×4 at 0.0000 0.7432 0.9331; neighbours 1 B at 1.25 Å, 3 Dy at 2.32–2.43 Å
Volume 44.8 Å³ per formula unit, formation energy -33 kcal/mol